# Crystal structures (computed, machine-learned potential, ±3 kJ/mol per atom)

### Cu10Fe2Sb4S13
Space group I-42m (No. 121), 58 atoms in the conventional cell
Cell: a = 10.375 Å, c = 10.360 Å
Fe ×4 at 0.5000 0.5000 0.7746
Cu ×8 at 0.7558 0.5000 0.5000
Cu ×4 at 0.0000 0.5000 0.7500
Cu ×8 at 0.7796 0.0000 0.5000
Sb ×8 at 0.7310 0.7310 0.2356
S ×2 at 0.5000 0.5000 0.0000
S ×8 at 0.8818 0.8818 0.1322
S ×16 at 0.1379 0.3852 0.8830
Volume 557.6 Å³ per formula unit, formation energy -932 kJ/mol

### Cu6FeSn2S8
Space group P-4m2 (No. 115), 17 atoms in the conventional cell
Cell: a = 7.628 Å, c = 5.624 Å
Fe ×1 at 0.5000 0.5000 0.5000
Cu ×4 at 0.7678 0.2322 0.0000
Cu ×2 at 0.0000 0.5000 0.4726
Sn ×1 at 0.0000 0.0000 0.5000
Sn ×1 at 0.5000 0.5000 0.0000
S ×4 at 0.0000 0.2561 0.2506
S ×4 at 0.5000 0.2430 0.2548
Volume 327.2 Å³ per formula unit, formation energy -551 kJ/mol

### Cu2FeSnS4
Space group I-42m (No. 121), 16 atoms in the conventional cell
Cell: a = 5.441 Å, c = 10.668 Å
Fe ×2 at 0.0000 0.0000 0.0000
Cu ×4 at 0.0000 0.5000 0.7500
Sn ×2 at 0.5000 0.5000 0.0000
S ×8 at 0.7552 0.2448 0.8692
Volume 157.9 Å³ per formula unit, formation energy -392 kJ/mol

### Cu6Fe2SnS8
Space group P-4m2 (No. 115), 17 atoms in the conventional cell
Cell: a = 7.558 Å, c = 5.361 Å
Fe ×1 at 0.0000 0.0000 0.5000
Fe ×1 at 0.0000 0.0000 0.0000
Cu ×4 at 0.2544 0.7456 0.5000
Cu ×2 at 0.5000 0.0000 0.0073
Sn ×1 at 0.5000 0.5000 0.0000
S ×4 at 0.5000 0.7622 0.7471
S ×4 at 0.0000 0.2427 0.7497
Volume 306.2 Å³ per formula unit, formation energy -726 kJ/mol

### Cu2FeSn3S8
Space group R-3m (No. 166), 42 atoms in the conventional cell
Cell: a = 7.235 Å, c = 17.558 Å
Fe ×3 at 0.6667 0.3333 0.3333
Cu ×6 at 0.0000 0.0000 0.6163
Sn ×9 at 0.3333 0.1667 0.1667
S ×18 at 0.3630 0.1815 0.4116
S ×6 at 0.0000 0.0000 0.2513
Volume 265.3 Å³ per formula unit, formation energy -711 kJ/mol

### CuFe3Sn2S8
Space group Imm2 (No. 44), 28 atoms in the conventional cell
Cell: a = 6.982 Å, b = 7.204 Å, c = 10.076 Å
Fe ×2 at 0.5000 0.0000 0.5105
Fe ×4 at 0.2554 0.0000 0.1240
Cu ×2 at 0.0000 0.0000 0.7387
Sn ×4 at 0.5000 0.2464 0.8773
S ×4 at 0.7458 0.0000 0.3540
S ×4 at 0.0000 0.2169 0.1275
S ×4 at 0.7542 0.0000 0.8936
S ×4 at 0.5000 0.7785 0.1241
Volume 253.4 Å³ per formula unit, formation energy -647 kJ/mol